Relaxed crystal structure (computed, from a machine-learned potential, ±0.05 eV/atom)

### TaWFe4
Space group P-3m1 (No. 164), 12 atoms in the conventional cell
Cell: a = 4.757 Å, c = 7.803 Å
Ta ×2 at 0.3333 0.6667 0.4285; neighbours 12 Fe at 2.76–2.86 Å, 1 W at 2.92 Å, 3 Ta at 2.96 Å
Fe ×1 at 0.0000 0.0000 0.5000; neighbours 6 Fe at 2.40 Å, 6 Ta at 2.80 Å
Fe ×1 at 0.0000 0.0000 0.0000; neighbours 6 Fe at 2.39 Å, 6 W at 2.78 Å
Fe ×6 at 0.8307 0.1693 0.2491; neighbours 6 Fe at 2.34–2.42 Å, 3 W at 2.72–2.83 Å, 3 Ta at 2.76–2.86 Å
W ×2 at 0.6667 0.3333 0.9464; neighbours 12 Fe at 2.72–2.83 Å, 3 W at 2.87 Å, 1 Ta at 2.92 Å
Volume 76.5 Å³ per formula unit, formation energy -0.049 eV/atom


Relaxed crystal structures (±0.05 eV per atom)

NaZr3TaSi3S3O24
Space group P1 (No. 1), 105 atoms in the conventional cell
Cell: a = 8.839 Å, b = 8.848 Å, c = 22.840 Å, α = 89.92 °, β = 89.54 °, γ = 60.19 °
Na: neighbours 5 to 6 O at 2.22–2.78 Å
Zr: neighbours 6 O at 1.90–2.37 Å
Ta: neighbours 6 O at 1.81–2.26 Å
Si: neighbours 4 O at 1.58–1.68 Å
S: neighbours 4 O at 1.44–1.49 Å
O: neighbours 0 to 1 S at 1.44–1.49 Å, 0 to 1 Zr at 1.90–2.37 Å, 0 to 1 Si at 1.58–1.68 Å, 0 to 1 Na at 2.22–2.78 Å, 0 to 1 Ta at 1.81–2.26 Å
Volume 516.6 Å³ per formula unit, formation energy -94.10 eV per formula unit

---

Li4Co2MnO7
Space group Cm (No. 8), 56 atoms in the conventional cell
Cell: a = 12.286 Å, b = 2.817 Å, c = 13.923 Å, β = 110.42 °
Li ×2 at 0.1345 0.0000 0.2139; neighbours 6 O at 2.01–2.18 Å
Li ×2 at 0.4935 0.5000 0.4904; neighbours 6 O at 2.01–2.20 Å
Li ×2 at 0.8589 0.0000 0.7913; neighbours 6 O at 2.04–2.14 Å
Li ×2 at 0.5629 0.0000 0.3437; neighbours 6 O at 1.89–2.27 Å
Li ×2 at 0.4344 0.0000 0.6450; neighbours 6 O at 2.02–2.12 Å
Li ×2 at 0.7864 0.5000 0.9374; neighbours 6 O at 1.92–2.23 Å
Li ×2 at 0.2295 0.5000 0.0813; neighbours 6 O at 2.03–2.28 Å
Li ×2 at 0.4282 0.0000 0.1471; neighbours 6 O at 1.99–2.10 Å
Mn ×2 at 0.4970 0.5000 0.0023; neighbours 6 O at 1.77–2.01 Å, 2 Mn at 2.82 Å
Mn ×2 at 0.7152 0.0000 0.5720; neighbours 6 O at 1.89–1.94 Å, 2 Mn at 2.82 Å
Co ×2 at 0.3578 0.5000 0.2840; neighbours 6 O at 1.84–1.97 Å
Co ×2 at 0.5723 0.0000 0.8556; neighbours 6 O at 1.90–1.93 Å
Co ×2 at 0.2849 0.0000 0.4283; neighbours 6 O at 1.88–1.96 Å
Co ×2 at 0.6432 0.5000 0.7139; neighbours 6 O at 1.89–1.94 Å
O ×2 at 0.0662 0.5000 0.0923; neighbours 2 Mn at 1.88 Å, 4 Li at 2.06–2.14 Å
O ×2 at 0.4149 0.0000 0.3869; neighbours 3 Co at 1.88–1.96 Å, 3 Li at 2.01–2.10 Å
O ×2 at 0.7781 0.5000 0.6717; neighbours 2 Mn at 1.94 Å, 1 Co at 1.94 Å, 3 Li at 2.08–2.14 Å
O ×2 at 0.4917 0.5000 0.2533; neighbours 1 Co at 1.84 Å, 5 Li at 1.89–2.01 Å
O ×2 at 0.3465 0.5000 0.5304; neighbours 1 Mn at 1.89 Å, 2 Co at 1.96 Å, 3 Li at 2.07–2.12 Å
O ×2 at 0.7013 0.0000 0.8091; neighbours 3 Co at 1.89 Å, 3 Li at 2.04–2.23 Å
O ×2 at 0.6309 0.5000 0.9514; neighbours 2 Co at 1.90 Å, 3 Li at 1.99–2.28 Å, 1 Mn at 2.01 Å
O ×2 at 0.2261 0.5000 0.3341; neighbours 3 Co at 1.89–1.97 Å, 3 Li at 2.06–2.18 Å
O ×2 at 0.5834 0.0000 0.6139; neighbours 1 Mn at 1.90 Å, 2 Co at 1.94 Å, 3 Li at 2.02–2.20 Å
O ×2 at 0.9404 0.5000 0.8979; neighbours 1 Co at 1.91 Å, 2 Mn at 1.97 Å, 3 Li at 2.04–2.15 Å
O ×2 at 0.6529 0.5000 0.4756; neighbours 2 Mn at 1.91 Å, 1 Co at 1.95 Å, 3 Li at 2.04–2.27 Å
O ×2 at 0.5124 0.5000 0.7560; neighbours 3 Co at 1.89–1.93 Å, 3 Li at 2.06–2.11 Å
O ×2 at 0.3660 0.5000 0.0289; neighbours 1 Mn at 1.77 Å, 5 Li at 1.92–2.10 Å
O ×2 at 0.2899 0.0000 0.1923; neighbours 2 Co at 1.89 Å, 4 Li at 2.01–2.03 Å
Volume 112.9 Å³ per formula unit, formation energy -26.47 eV per formula unit

---

KNiN
Space group Amm2 (No. 38), 6 atoms in the conventional cell
Cell: a = 4.036 Å, b = 3.095 Å, c = 9.401 Å
K ×2 at 0.0000 0.0000 0.9476; neighbours 4 N at 3.00 Å
Ni ×2 at 0.5000 0.0000 0.6973; neighbours 2 N at 1.72 Å
N ×2 at 0.5000 0.5000 0.7776; neighbours 2 Ni at 1.72 Å, 4 K at 3.00 Å
Volume 58.7 Å³ per formula unit, formation energy 1.02 eV per formula unit

---

NaVUO6
Space group P2_1/c (No. 14), 36 atoms in the conventional cell
Cell: a = 5.940 Å, b = 8.296 Å, c = 10.352 Å, β = 100.15 °
Na ×4 at 0.4641 0.2932 0.1803; neighbours 6 O at 2.42–2.65 Å
U ×4 at 0.0153 0.4789 0.3170; neighbours 7 O at 1.80–2.40 Å
V ×4 at 0.8655 0.1497 0.4559; neighbours 5 O at 1.60–1.95 Å
O ×4 at 0.0672 0.0646 0.6038; neighbours 2 V at 1.91–1.95 Å, 1 U at 2.31 Å, 1 Na at 2.63 Å
O ×4 at 0.9565 0.3483 0.5078; neighbours 1 V at 1.79 Å, 2 U at 2.30–2.33 Å
O ×4 at 0.8653 0.2107 0.2850; neighbours 1 V at 1.84 Å, 2 U at 2.36–2.40 Å, 1 Na at 2.53 Å
O ×4 at 0.7213 0.5445 0.2690; neighbours 1 U at 1.81 Å, 2 Na at 2.44–2.65 Å
O ×4 at 0.3078 0.4138 0.3592; neighbours 1 U at 1.80 Å, 1 Na at 2.43 Å
O ×4 at 0.6088 0.1395 0.4830; neighbours 1 V at 1.60 Å, 1 Na at 2.42 Å
Volume 125.5 Å³ per formula unit, formation energy -25.28 eV per formula unit

---

Mo3Se4S2
Space group P3m1 (No. 156), 9 atoms in the conventional cell
Cell: a = 3.230 Å, c = 28.056 Å
Mo ×1 at 0.0000 0.0000 0.1207; neighbours 6 S at 2.42 Å
Mo ×1 at 0.0000 0.0000 0.5758; neighbours 6 Se at 2.51 Å
Mo ×1 at 0.3333 0.6667 0.3444; neighbours 6 Se at 2.51 Å
Se ×1 at 0.0000 0.0000 0.4043; neighbours 3 Mo at 2.51 Å
Se ×1 at 0.3333 0.6667 0.5158; neighbours 3 Mo at 2.51 Å
Se ×1 at 0.3333 0.6667 0.6357; neighbours 3 Mo at 2.51 Å
Se ×1 at 0.0000 0.0000 0.2845; neighbours 3 Mo at 2.51 Å
S ×1 at 0.3333 0.6667 0.0660; neighbours 3 Mo at 2.42 Å
S ×1 at 0.3333 0.6667 0.1756; neighbours 3 Mo at 2.42 Å
Volume 253.5 Å³ per formula unit, formation energy -7.12 eV per formula unit

---

BaSrGdNbO6
Space group F-43m (No. 216), 40 atoms in the conventional cell
Cell: a = 8.424 Å
Ba ×4 at 0.0000 0.0000 0.5000; neighbours 12 O at 2.98 Å
Sr ×4 at 0.0000 0.0000 0.0000; neighbours 12 O at 2.98 Å
Gd ×4 at 0.2500 0.7500 0.2500; neighbours 6 O at 2.23 Å
Nb ×4 at 0.2500 0.2500 0.2500; neighbours 6 O at 1.98 Å
O ×24 at 0.0152 0.2500 0.2500; neighbours 1 Nb at 1.98 Å, 1 Gd at 2.23 Å, 2 Sr at 2.98 Å, 2 Ba at 2.98 Å
Volume 149.5 Å³ per formula unit, formation energy -33.44 eV per formula unit